Relaxed crystal structures (calculated, ±1.2 kcal/mol per atom)

SmFeSb3
Space group Pbcm (No. 57), 40 atoms in the conventional cell
Cell: a = 12.509 Å, b = 6.095 Å, c = 12.026 Å
Sm ×4 at 0.1998 0.2500 0.0000; neighbours 9 Sb at 3.17–3.40 Å, 2 Fe at 3.47 Å, 4 Sm at 4.18–4.39 Å
Sm ×4 at 0.8072 0.2256 0.7500; neighbours 9 Sb at 3.17–3.30 Å, 2 Fe at 3.23 Å, 4 Sm at 4.18–4.39 Å
Fe ×8 at 0.6024 0.4609 0.8612; neighbours 6 Sb at 2.59–2.67 Å, 1 Fe at 2.67 Å, 2 Sm at 3.23–3.47 Å
Sb ×4 at 0.4718 0.2500 0.0000; neighbours 4 Fe at 2.60–2.67 Å, 5 Sb at 3.13–3.33 Å, 1 Sm at 3.40 Å
Sb ×4 at 0.2799 0.2369 0.7500; neighbours 2 Fe at 2.61 Å, 1 Sb at 3.00 Å, 4 Sm at 3.17–3.30 Å
Sb ×8 at 0.0030 0.9890 0.8763; neighbours 4 Sb at 2.98–3.05 Å, 4 Sm at 3.22–3.29 Å
Sb ×4 at 0.7254 0.2500 0.0000; neighbours 2 Fe at 2.61 Å, 1 Sb at 3.17 Å, 4 Sm at 3.18 Å
Sb ×4 at 0.4393 0.6051 0.7500; neighbours 4 Fe at 2.59 Å, 3 Sb at 3.00–3.33 Å, 1 Sm at 3.17 Å
Volume 114.6 Å³ per formula unit, formation energy -68 kcal/mol

---

Fe2SbTe3
Space group Pm (No. 6), 6 atoms in the conventional cell
Cell: a = 5.327 Å, b = 3.734 Å, c = 6.287 Å, β = 90.91 °
Fe ×1 at 0.5037 0.5000 0.4995; neighbours 5 Te at 2.53 Å, 1 Sb at 2.53 Å
Fe ×1 at 0.9991 0.0000 0.0031; neighbours 4 Te at 2.53–2.58 Å, 2 Sb at 2.60 Å
Sb ×1 at 0.2872 0.5000 0.8547; neighbours 3 Fe at 2.53–2.60 Å, 1 Te at 2.84 Å
Te ×1 at 0.7073 0.5000 0.1392; neighbours 3 Fe at 2.53–2.58 Å, 1 Sb at 2.84 Å
Te ×1 at 0.7818 0.0000 0.6409; neighbours 3 Fe at 2.54 Å, 1 Te at 2.94 Å
Te ×1 at 0.2209 0.0000 0.3626; neighbours 3 Fe at 2.53 Å, 1 Te at 2.94 Å
Volume 125.1 Å³ per formula unit, formation energy -27 kcal/mol

---

FeSbTe
Space group P2_1/c (No. 14), 12 atoms in the conventional cell
Cell: a = 6.469 Å, b = 6.346 Å, c = 6.496 Å, β = 114.47 °
Fe ×4 at 0.2772 0.9992 0.2914; neighbours 3 Te at 2.49–2.51 Å, 3 Sb at 2.58–2.61 Å, 1 Fe at 3.03 Å
Sb ×4 at 0.1391 0.3559 0.3796; neighbours 3 Fe at 2.58–2.61 Å, 1 Te at 2.89 Å
Te ×4 at 0.3488 0.6388 0.1746; neighbours 3 Fe at 2.49–2.51 Å, 1 Sb at 2.89 Å
Volume 60.7 Å³ per formula unit, formation energy -13 kcal/mol

---

TiFeSb
Space group F-43m (No. 216), 12 atoms in the conventional cell
Cell: a = 5.947 Å
Ti ×4 at 0.0000 0.0000 0.5000; neighbours 4 Fe at 2.58 Å, 6 Sb at 2.97 Å
Fe ×4 at 0.7500 0.7500 0.2500; neighbours 4 Ti at 2.58 Å, 4 Sb at 2.58 Å
Sb ×4 at 0.5000 0.5000 0.0000; neighbours 4 Fe at 2.58 Å, 6 Ti at 2.97 Å
Volume 52.6 Å³ per formula unit, formation energy -26 kcal/mol

---

Ti5Fe4Sb4
Space group R3m (No. 160), 39 atoms in the conventional cell
Cell: a = 4.266 Å, c = 41.140 Å
Ti ×3 at 0.3333 0.6667 0.2295; neighbours 4 Fe at 2.52–2.62 Å, 6 Sb at 2.94–2.98 Å
Ti ×3 at 0.0000 0.0000 0.3071; neighbours 4 Fe at 2.31–2.71 Å, 1 Ti at 2.79 Å, 6 Sb at 2.93–2.96 Å
Ti ×3 at 0.0000 0.0000 0.0679; neighbours 4 Fe at 2.52–2.74 Å, 3 Ti at 2.69 Å, 6 Sb at 2.97–3.32 Å
Ti ×3 at 0.6667 0.3333 0.1490; neighbours 4 Fe at 2.59–2.82 Å, 6 Sb at 2.95–2.98 Å
Ti ×3 at 0.3333 0.6667 0.0417; neighbours 4 Ti at 2.69–2.79 Å, 4 Sb at 2.72–2.74 Å, 6 Fe at 2.93–2.97 Å
Fe ×3 at 0.3333 0.6667 0.1682; neighbours 4 Sb at 2.47–2.60 Å, 4 Ti at 2.52–2.59 Å
Fe ×3 at 0.0000 0.0000 0.2510; neighbours 4 Ti at 2.31–2.62 Å, 4 Sb at 2.57 Å
Fe ×3 at 0.0000 0.0000 0.0012; neighbours 4 Sb at 2.52–2.71 Å, 7 Ti at 2.71–2.97 Å
Fe ×3 at 0.6667 0.3333 0.0804; neighbours 7 Ti at 2.52–2.93 Å, 4 Sb at 2.72–2.75 Å
Sb ×3 at 0.6667 0.3333 0.0137; neighbours 4 Fe at 2.52–2.75 Å, 9 Ti at 2.72–3.32 Å
Sb ×3 at 0.3333 0.6667 0.1083; neighbours 4 Fe at 2.47–2.72 Å, 7 Ti at 2.74–2.98 Å
Sb ×3 at 0.0000 0.0000 0.1885; neighbours 4 Fe at 2.57–2.60 Å, 6 Ti at 2.95–2.98 Å
Sb ×3 at 0.6667 0.3333 0.2687; neighbours 4 Fe at 2.57–2.71 Å, 6 Ti at 2.93–2.94 Å
Volume 216.1 Å³ per formula unit, formation energy -121 kcal/mol

---

Tm6FeSb2
Space group P-62m (No. 189), 9 atoms in the conventional cell
Cell: a = 7.985 Å, c = 4.105 Å
Tm ×3 at 0.2368 0.0000 0.0000; neighbours 2 Fe at 2.79 Å, 2 Sb at 3.12 Å, 10 Tm at 3.28–4.10 Å
Tm ×3 at 0.0000 0.6034 0.5000; neighbours 1 Fe at 3.17 Å, 4 Sb at 3.19 Å, 12 Tm at 3.44–4.24 Å
Fe ×1 at 0.0000 0.0000 0.5000; neighbours 9 Tm at 2.79–3.17 Å
Sb ×2 at 0.3333 0.6667 0.0000; neighbours 9 Tm at 3.12–3.19 Å
Volume 226.7 Å³ per formula unit, formation energy -136 kcal/mol

---

VFeSb
Space group P6_3/mmc (No. 194), 6 atoms in the conventional cell
Cell: a = 4.550 Å, c = 5.344 Å
V ×2 at 0.6667 0.3333 0.2500; neighbours 5 Sb at 2.63–2.67 Å, 6 Fe at 2.95 Å, 6 V at 3.75 Å
Fe ×2 at 0.0000 0.0000 0.0000; neighbours 2 Fe at 2.67 Å, 6 V at 2.95 Å, 6 Sb at 2.95 Å
Sb ×2 at 0.6667 0.3333 0.7500; neighbours 5 V at 2.63–2.67 Å, 6 Fe at 2.95 Å
Volume 47.9 Å³ per formula unit, formation energy 12 kcal/mol

---

FeZnSb
Space group F-43m (No. 216), 12 atoms in the conventional cell
Cell: a = 6.176 Å
Zn ×4 at 0.7500 0.7500 0.7500; neighbours 4 Sb at 2.67 Å, 6 Fe at 3.09 Å
Fe ×4 at 0.7500 0.7500 0.2500; neighbours 4 Sb at 2.67 Å, 6 Zn at 3.09 Å
Sb ×4 at 0.0000 0.0000 0.0000; neighbours 4 Zn at 2.67 Å, 4 Fe at 2.67 Å
Volume 58.9 Å³ per formula unit, formation energy 27 kcal/mol